## Crystal structures (calculated, from a machine-learned potential, ±1.2 kcal/mol per atom)

NaVCAsO7
Space group P2_1 (No. 4), 22 atoms in the conventional cell
Cell: a = 5.295 Å, b = 6.363 Å, c = 8.776 Å, β = 92.97 °
Na ×2 at 0.8253 0.5270 0.3023; neighbours 6 O at 2.29–2.97 Å
V ×2 at 0.2332 0.2259 0.1777; neighbours 6 O at 1.76–2.01 Å, 1 C at 2.36 Å
As ×2 at 0.2976 0.7338 0.0590; neighbours 4 O at 1.66–1.72 Å
C ×2 at 0.3629 0.2600 0.4380; neighbours 3 O at 1.21–1.34 Å, 1 V at 2.36 Å
O ×2 at 0.5729 0.7559 0.4273; neighbours 1 C at 1.21 Å, 1 Na at 2.29 Å
O ×2 at 0.1239 0.2518 0.3816; neighbours 1 C at 1.34 Å, 1 V at 1.92 Å, 1 Na at 2.44 Å
O ×2 at 0.5151 0.2662 0.3232; neighbours 1 C at 1.32 Å, 1 V at 1.93 Å, 1 Na at 2.35 Å
O ×2 at 0.2369 0.9499 0.1687; neighbours 1 As at 1.72 Å, 1 V at 1.76 Å
O ×2 at 0.2176 0.5382 0.1715; neighbours 1 As at 1.66 Å, 1 V at 1.99 Å, 1 Na at 2.43 Å
O ×2 at 0.8791 0.2535 0.1019; neighbours 1 As at 1.66 Å, 1 V at 1.96 Å, 1 Na at 2.50 Å
O ×2 at 0.6053 0.7400 0.0247; neighbours 1 As at 1.67 Å, 1 V at 2.01 Å, 1 Na at 2.97 Å
Volume 147.6 Å³ per formula unit, formation energy -462 kcal/mol

V3CAs
Space group Cmcm (No. 63), 20 atoms in the conventional cell
Cell: a = 3.127 Å, b = 10.075 Å, c = 7.648 Å
V ×8 at 0.0000 0.1281 0.0513; neighbours 2 C at 2.07 Å, 3 As at 2.54–2.58 Å, 11 V at 2.70–3.60 Å
V ×4 at 0.5000 0.0482 0.7500; neighbours 2 C at 1.97 Å, 3 As at 2.51–3.08 Å, 12 V at 2.81–3.60 Å
As ×4 at 0.0000 0.2427 0.7500; neighbours 9 V at 2.51–3.08 Å
C ×4 at 0.5000 0.0000 0.0000; neighbours 6 V at 1.97–2.07 Å
Volume 60.2 Å³ per formula unit, formation energy -67 kcal/mol

Ca2As3
Space group P2/c (No. 13), 40 atoms in the conventional cell
Cell: a = 11.912 Å, b = 5.800 Å, c = 17.970 Å, β = 130.59 °
Ca ×4 at 0.1251 0.7566 0.9990; neighbours 8 As at 3.02–3.33 Å, 8 Ca at 3.78–4.23 Å
Ca ×4 at 0.3668 0.7374 0.4908; neighbours 8 As at 2.97–3.36 Å, 8 Ca at 3.95–4.26 Å
Ca ×4 at 0.7402 0.4500 0.2485; neighbours 9 As at 2.98–3.52 Å, 6 Ca at 3.70–4.10 Å
Ca ×2 at 0.5000 0.0387 0.2500; neighbours 8 As at 3.04–3.22 Å, 6 Ca at 3.74–4.09 Å
Ca ×2 at 0.0000 0.0967 0.2500; neighbours 10 As at 2.92–3.45 Å, 6 Ca at 3.70–4.19 Å
As ×4 at 0.5745 0.4516 0.8417; neighbours 2 As at 2.50–2.53 Å, 6 Ca at 3.02–3.37 Å
As ×4 at 0.7845 0.2710 0.4216; neighbours 1 As at 2.50 Å, 6 Ca at 2.98–3.33 Å
As ×4 at 0.9533 0.6054 0.1651; neighbours 2 As at 2.47–2.58 Å, 5 Ca at 3.01–3.22 Å
As ×4 at 0.3421 0.9465 0.3281; neighbours 2 As at 2.51 Å, 6 Ca at 3.00–3.45 Å
As ×4 at 0.3121 0.7779 0.9216; neighbours 1 As at 2.51 Å, 6 Ca at 2.97–3.31 Å
As ×4 at 0.1047 0.9005 0.1552; neighbours 2 As at 2.51–2.58 Å, 5 Ca at 2.92–3.52 Å
Volume 117.9 Å³ per formula unit, formation energy -112 kcal/mol

Ca4As3
Space group Pbam (No. 55), 56 atoms in the conventional cell
Cell: a = 11.503 Å, b = 12.033 Å, c = 10.345 Å
Ca ×8 at 0.5941 0.7647 0.7728; neighbours 6 As at 2.91–3.41 Å, 8 Ca at 3.49–4.19 Å
Ca ×8 at 0.8239 0.5677 0.8241; neighbours 6 As at 2.88–3.60 Å, 10 Ca at 3.59–4.37 Å
Ca ×4 at 0.8762 0.8658 0.0000; neighbours 4 As at 2.84–2.99 Å, 11 Ca at 3.78–4.31 Å
Ca ×4 at 0.7264 0.9241 0.5000; neighbours 6 As at 2.99–3.52 Å, 9 Ca at 3.29–4.07 Å
Ca ×4 at 0.9000 0.7072 0.5000; neighbours 6 As at 2.88–3.30 Å, 9 Ca at 3.29–4.17 Å
Ca ×4 at 0.5000 0.5000 0.6843; neighbours 4 As at 2.88–3.03 Å, 11 Ca at 3.49–4.17 Å
As ×8 at 0.8373 0.8234 0.7335; neighbours 8 Ca at 2.84–3.60 Å
As ×4 at 0.5395 0.9028 0.0000; neighbours 1 As at 2.51 Å, 6 Ca at 2.95–3.12 Å
As ×4 at 0.6356 0.6141 0.0000; neighbours 6 Ca at 2.88–3.01 Å
As ×4 at 0.6401 0.6433 0.5000; neighbours 8 Ca at 3.03–3.52 Å
As ×4 at 0.5000 0.0000 0.6226; neighbours 1 As at 2.54 Å, 8 Ca at 3.02–3.41 Å
Volume 179.0 Å³ per formula unit, formation energy -209 kcal/mol

Ca2As
Space group I4/mmm (No. 139), 12 atoms in the conventional cell
Cell: a = 4.552 Å, c = 15.714 Å
Ca ×4 at 0.5000 0.0000 0.0000; neighbours 4 As at 3.10 Å, 8 Ca at 3.22–3.62 Å
Ca ×4 at 0.5000 0.5000 0.8211; neighbours 5 As at 2.94–3.30 Å, 8 Ca at 3.62–3.92 Å
As ×4 at 0.5000 0.5000 0.6341; neighbours 9 Ca at 2.94–3.30 Å
Volume 81.4 Å³ per formula unit, formation energy -73 kcal/mol
Same arrangement of atoms: Sr2Bi, Ca2Bi, Ti2Bi, Sr2Sb

CaAs
Space group P-62m (No. 189), 12 atoms in the conventional cell
Cell: a = 7.824 Å, c = 5.893 Å
Ca ×3 at 0.3154 0.0000 0.0000; neighbours 6 As at 2.97–2.99 Å, 8 Ca at 3.94–4.27 Å
Ca ×3 at 0.6494 0.0000 0.5000; neighbours 6 As at 3.02–3.04 Å, 6 Ca at 3.94 Å
As ×2 at 0.0000 0.0000 0.2873; neighbours 1 As at 2.51 Å, 6 Ca at 2.99–3.02 Å
As ×4 at 0.3333 0.6667 0.2172; neighbours 1 As at 2.56 Å, 6 Ca at 2.97–3.04 Å
Volume 52.1 Å³ per formula unit, formation energy -56 kcal/mol


## Crystal structure (±0.03 eV/atom)

Ca3AsCl3
Space group Pm-3m (No. 221), 7 atoms in the conventional cell
Cell: a = 5.723 Å
Ca ×3 at 0.5000 0.0000 0.0000; neighbours 4 Cl at 2.86 Å, 2 As at 2.86 Å
As ×1 at 0.0000 0.0000 0.0000; neighbours 6 Ca at 2.86 Å
Cl ×3 at 0.5000 0.0000 0.5000; neighbours 4 Ca at 2.86 Å
Volume 187.4 Å³ per formula unit, formation energy -2.292 eV/atom
Same arrangement of atoms: Ca3PCl3, Cu3GaN3, LiCu3O3, Cu3AlN3